# Mixtures of solids and their lowest-energy products at 0 K (calculated)

TlF3 + SiF4: no products of lower energy found
SiBr4 + BiBr3: no products of lower energy found

* * *

Bi2O3 + 3 Ba = 2 Bi + 3 BaO
Formation energies (kJ/mol): Bi2O3 -572; Ba 0; Bi 0; BaO -553.
ΔE = 2×(0) + 3×(-553) − 1×(-572) − 3×(0) = -1087 ± 15 kJ/mol

8 Tl2Te + 2 PtTe2 = 3 Tl5Te3 + Pt2TlTe3
Formation energies (kJ/mol): Tl2Te -73.07; PtTe2 -113.99; Tl5Te3 -201.23; Pt2TlTe3 -231.45.
ΔE = 3×(-201.23) + 1×(-231.45) − 8×(-73.07) − 2×(-113.99) ≈ -23 ± 90 kJ/mol

TcF4 + AgF: no products of lower energy found

18 PdSe + 12 Sc = 2 ScPd3 + 3 Pd4Se + 5 Sc2Se3
Formation energies (kJ/mol): PdSe -74.8; Sc 0.0; ScPd3 -343.8; Pd4Se -94.2; Sc2Se3 -950.3.
ΔE = 2×(-343.8) + 3×(-94.2) + 5×(-950.3) − 18×(-74.8) − 12×(0.0) ≈ -4375 ± 150 kJ/mol

Y2S3 + Hg: no products of lower energy found

LaN + Sr: no products of lower energy found

* * *

BaS + Cr: no products of lower energy found

Gd2O3 + Nb: no products of lower energy found

2 Ir2S3 + 3 Ru ⟶ 4 Ir + 3 RuS2
Formation energies (eV): Ir2S3 -2.26; Ru 0.00; Ir 0.00; RuS2 -2.10.
ΔE = 4×(0.00) + 3×(-2.10) − 2×(-2.26) − 3×(0.00) = -1.78 ± 0.4 eV

2 TiBr4 + 2 Hg ⟶ Hg2Br2 + 2 TiBr3
Formation energies (eV): TiBr4 -6.28; Hg 0.00; Hg2Br2 -1.97; TiBr3 -5.60.
ΔE = 1×(-1.97) + 2×(-5.60) − 2×(-6.28) − 2×(0.00) = -0.61 ± 0.2 eV

LaI3 + Zn: no products of lower energy found

ReO2 + 2 Cd ⟶ Re + 2 CdO
Formation energies (eV): ReO2 -4.627; Cd 0.000; Re 0.000; CdO -2.662.
ΔE = 1×(0.000) + 2×(-2.662) − 1×(-4.627) − 2×(0.000) ≈ -0.70 ± 0.1 eV

TaI5 + 5 Tl ⟶ Ta + 5 TlI
Formation energies (eV): TaI5 -3.04; Tl 0.00; Ta 0.00; TlI -1.28.
ΔE = 1×(0.00) + 5×(-1.28) − 1×(-3.04) − 5×(0.00) = -3.36 ± 0.2 eV

Sc2O3 + PbO: no products of lower energy found